Polymorphs of NdTa3O9 (calculated, from a machine-learned potential, ±7 meV/atom)

1) P2/c, 176.3 Å³ per formula unit, energy above the lowest 27 meV/atom; a = 9.591 Å, b = 5.480 Å, c = 16.466 Å, β = 125.4 °
   Nd: 12 O at 2.37–3.12 Å
   Ta: 6 O at 1.88–2.14 Å
   O: 2 Ta at 1.88–2.14 Å, 0 to 3 Nd at 2.37–3.12 Å
2) P1, 176.8 Å³ per formula unit, energy above the lowest 48 meV/atom; a = 7.755 Å, b = 8.709 Å, c = 11.019 Å, α = 108.1 °, β = 90.1 °, γ = 90.0 °
   Nd: 12 O at 2.41–3.27 Å
   Ta: 6 O at 1.87–2.13 Å
   O: 2 Ta at 1.87–2.13 Å, 0 to 3 Nd at 2.41–3.27 Å
3) P2_1, 164.8 Å³ per formula unit, energy above the lowest 0 meV/atom; a = 5.359 Å, b = 7.533 Å, c = 8.173 Å, β = 92.4 °
   Nd: 9 O at 2.42–3.31 Å
   Ta: 6 O at 1.84–2.19 Å
   O: 2 Ta at 1.84–2.19 Å, 0 to 2 Nd at 2.42–3.31 Å
4) P-1, 179.0 Å³ per formula unit, energy above the lowest 35 meV/atom; a = 5.508 Å, b = 8.702 Å, c = 8.780 Å, α = 101.6 °, β = 108.2 °, γ = 108.3 °
   Nd: 12 O at 2.43–3.09 Å
   Ta: 6 O at 1.88–2.12 Å
   O: 2 Ta at 1.88–2.12 Å, 0 to 3 Nd at 2.43–3.09 Å
5) Pc, 178.8 Å³ per formula unit, energy above the lowest 55 meV/atom; a = 11.570 Å, b = 12.426 Å, c = 14.615 Å, β = 121.7 °
   Nd: 9 to 12 O at 2.39–3.32 Å
   Ta: 6 O at 1.82–2.14 Å
   O: 2 Ta at 1.82–2.14 Å, 0 to 3 Nd at 2.39–3.32 Å